## Crystal structures (computed, machine-learned potential, ±0.05 eV per atom)

Mg17Al12
Space group I-43m (No. 217), 58 atoms in the conventional cell
Cell: a = 10.482 Å
Mg ×2 at 0.5000 0.5000 0.5000; neighbours 4 Mg at 3.12 Å, 12 Al at 3.19 Å
Mg ×8 at 0.6721 0.3279 0.3279; neighbours 4 Mg at 3.04–3.12 Å, 6 Al at 3.08 Å
Mg ×24 at 0.1432 0.8568 0.5409; neighbours 5 Al at 2.88–3.16 Å, 7 Mg at 3.04–3.14 Å
Al ×24 at 0.9093 0.0907 0.2764; neighbours 3 Al at 2.69–2.75 Å, 8 Mg at 2.88–3.19 Å
Volume 575.8 Å³ per formula unit, formation energy -0.88 eV per formula unit

Mg3Al
Space group P6_3/mmc (No. 194), 8 atoms in the conventional cell
Cell: a = 6.187 Å, c = 5.001 Å
Mg ×6 at 0.8308 0.1692 0.2500; neighbours 8 Mg at 3.05–3.14 Å, 4 Al at 3.06–3.09 Å
Al ×2 at 0.3333 0.6667 0.2500; neighbours 12 Mg at 3.06–3.09 Å
Volume 82.9 Å³ per formula unit, formation energy 0.00 eV per formula unit
Same arrangement of atoms: Fe3Ge, Mg3Cd, Mg3Zn, LiHg3

Mg16Al13
Space group R3m (No. 160), 87 atoms in the conventional cell
Cell: a = 14.723 Å, c = 9.137 Å
Mg ×3 at 0.0000 0.0000 0.0009; neighbours 13 Al at 2.92–3.22 Å, 3 Mg at 3.13 Å
Mg ×9 at 0.2175 0.4351 0.7806; neighbours 4 Mg at 3.02–3.13 Å, 6 Al at 3.06–3.11 Å
Mg ×18 at 0.9603 0.3207 0.6385; neighbours 5 Al at 2.87–3.13 Å, 7 Mg at 3.03–3.20 Å
Mg ×9 at 0.8995 0.1005 0.5060; neighbours 6 Al at 2.94–3.14 Å, 6 Mg at 3.08–3.20 Å
Mg ×9 at 0.1323 0.2646 0.5512; neighbours 5 Al at 2.92–3.15 Å, 7 Mg at 3.02–3.13 Å
Al ×18 at 0.3324 0.8500 0.4830; neighbours 4 Al at 2.68–2.98 Å, 7 Mg at 2.87–3.19 Å
Al ×9 at 0.7912 0.2088 0.3942; neighbours 3 Al at 2.68–2.75 Å, 8 Mg at 2.94–3.22 Å
Al ×3 at 0.0000 0.0000 0.6808; neighbours 4 Mg at 2.92–3.02 Å, 6 Al at 2.98 Å
Al ×9 at 0.0626 0.1251 0.2978; neighbours 3 Al at 2.68–2.76 Å, 8 Mg at 2.92–3.15 Å
Volume 571.8 Å³ per formula unit, formation energy -0.57 eV per formula unit

MgAl
Space group P-3m1 (No. 164), 4 atoms in the conventional cell
Cell: a = 4.397 Å, c = 5.627 Å
Mg ×2 at 0.3333 0.6667 0.1337; neighbours 5 Al at 2.67–2.95 Å, 3 Mg at 2.95 Å
Al ×2 at 0.3333 0.6667 0.6089; neighbours 5 Mg at 2.67–2.95 Å, 3 Al at 2.82 Å
Volume 47.1 Å³ per formula unit, formation energy 0.42 eV per formula unit
Same arrangement of atoms: MgGa

Mg15Al
Space group P-6m2 (No. 187), 16 atoms in the conventional cell
Cell: a = 6.318 Å, c = 10.269 Å
Mg ×1 at 0.3333 0.6667 0.5000; neighbours 12 Mg at 3.16–3.18 Å
Mg ×3 at 0.3301 0.1650 0.0000; neighbours 10 Mg at 3.12–3.19 Å, 2 Al at 3.16 Å
Mg ×3 at 0.3354 0.1677 0.5000; neighbours 12 Mg at 3.14–3.19 Å
Mg ×6 at 0.4987 0.9975 0.7549; neighbours 1 Al at 3.10 Å, 11 Mg at 3.12–3.19 Å
Mg ×2 at 0.0000 0.0000 0.7488; neighbours 12 Mg at 3.15 Å
Al ×1 at 0.3333 0.6667 0.0000; neighbours 12 Mg at 3.10–3.16 Å
Volume 355.1 Å³ per formula unit, formation energy 0.10 eV per formula unit
Same arrangement of atoms: Mg15Zr, Mg15Fe

Mg23Al30
Space group R-3 (No. 148), 159 atoms in the conventional cell
Cell: a = 12.735 Å, c = 21.562 Å
Mg ×18 at 0.5565 0.4919 0.8735; neighbours 7 Al at 2.82–3.21 Å, 6 Mg at 3.10–3.45 Å
Mg ×18 at 0.6364 0.5637 0.0155; neighbours 9 Al at 2.94–3.25 Å, 5 Mg at 3.08–3.24 Å
Mg ×18 at 0.1146 0.4042 0.7912; neighbours 11 Al at 3.06–3.26 Å, 4 Mg at 3.12–3.27 Å
Mg ×6 at 0.6667 0.3333 0.4105; neighbours 12 Al at 3.10–3.24 Å, 4 Mg at 3.27–3.33 Å
Mg ×6 at 0.6667 0.3333 0.6713; neighbours 6 Al at 2.87–2.98 Å, 4 Mg at 3.17–3.49 Å
Mg ×3 at 0.6667 0.3333 0.8333; neighbours 8 Mg at 3.10–3.49 Å, 6 Al at 3.23 Å
Al ×18 at 0.4791 0.1142 0.6052; neighbours 5 Al at 2.71–2.90 Å, 7 Mg at 2.94–3.23 Å
Al ×18 at 0.8154 0.5549 0.9289; neighbours 3 Al at 2.72–2.90 Å, 8 Mg at 2.82–3.23 Å
Al ×18 at 0.6826 0.2171 0.5349; neighbours 5 Al at 2.63–2.77 Å, 6 Mg at 2.95–3.22 Å
Al ×18 at 0.3691 0.4361 0.7713; neighbours 5 Al at 2.63–2.77 Å, 7 Mg at 2.95–3.26 Å
Al ×18 at 0.4813 0.5781 0.6684; neighbours 6 Al at 2.64–2.77 Å, 6 Mg at 3.09–3.20 Å
Volume 1009.5 Å³ per formula unit, formation energy -1.34 eV per formula unit

Mg3Al
Space group I4/mmm (No. 139), 8 atoms in the conventional cell
Cell: a = 4.384 Å, c = 8.679 Å
Mg ×2 at 0.5000 0.5000 0.0000; neighbours 8 Mg at 3.08 Å, 4 Al at 3.10 Å
Mg ×4 at 0.5000 0.0000 0.2500; neighbours 8 Mg at 3.08–3.10 Å, 4 Al at 3.08 Å
Al ×2 at 0.0000 0.0000 0.0000; neighbours 12 Mg at 3.08–3.10 Å
Volume 83.4 Å³ per formula unit, formation energy 0.05 eV per formula unit
Same arrangement of atoms: Cd3Ga, PdPt3, Zn3Cd, Ni3Zn

Mg3Al
Space group Fm-3m (No. 225), 16 atoms in the conventional cell
Cell: a = 6.907 Å
Mg ×4 at 0.0000 0.0000 0.0000; neighbours 8 Mg at 2.99 Å
Mg ×8 at 0.7500 0.2500 0.7500; neighbours 4 Al at 2.99 Å, 10 Mg at 2.99–3.45 Å
Al ×4 at 0.0000 0.0000 0.5000; neighbours 8 Mg at 2.99 Å
Volume 82.4 Å³ per formula unit, formation energy 0.17 eV per formula unit
Same arrangement of atoms: Rb3Dy, Rb3Co, K3Tm, Rb3Na